# Median bond lengths in relaxed crystals (calculated)

| bond | neighbours | average length, median (Å) | average length, middle 80% (Å) | crystals | example |
| --- | --- | --- | --- | --- | --- |
| La(III)–F | 8 | 2.41 | 2.40–2.43 | 5 | LaHfF7 |
| Ce(III)–F | 8 | 2.39 | 2.37–2.40 | 5 | KCeF4 |
| Pr(III)–F | 8 | 2.36 | 2.34–2.38 | 7 | PrZr3F15 |
| Nd(III)–F | 8 | 2.36 | 2.34–2.36 | 6 | NdHf2F11 |
| Sm(III)–F | 8 | 2.32 | 2.31–2.33 | 4 | RbSm3F10 |
| Eu(III)–F | 8 | 2.31 | 2.30–2.33 | 5 | K5Li2EuF10 |
| Gd(III)–F | 8 | 2.29 | 2.28–2.31 | 6 | RbGd3F10 |
| Tb(III)–F | 8 | 2.29 | 2.28–2.33 | 5 | TbHfF7 |
| Dy(III)–F | 8 | 2.28 | 2.27–2.32 | 6 | DyHfF7 |
| Ho(III)–F | 8 | 2.27 | 2.26–2.33 | 9 | Na2Ca9NdY5HoF41 |
| Er(III)–F | 8 | 2.26 | 2.25–2.28 | 13 | NaErF4 |
| Tm(III)–F | 8 | 2.25 | 2.24–2.29 | 6 | BaTm2F8 |
| Yb(III)–F | 8 | 2.24 | 2.23–2.25 | 5 | BaYb2F8 |
| Lu(III)–F | 8 | 2.22 | 2.21–2.26 | 14 | RbBeLuF6 |